## Relaxed crystal structure (computed, machine-learned potential, ±0.7 kcal/mol per atom)

### Ag3MgAs2O8
Space group P1 (No. 1), 14 atoms in the conventional cell
Cell: a = 5.554 Å, b = 5.660 Å, c = 6.931 Å, α = 94.06 °, β = 95.09 °, γ = 92.22 °
Mg ×1 at 0.5319 0.0300 0.7786; neighbours 5 O at 1.98–2.11 Å
Ag ×1 at 0.9067 0.5293 0.0977; neighbours 4 O at 2.18–2.56 Å
Ag ×1 at 0.0076 0.6597 0.5576; neighbours 4 O at 2.08–2.14 Å
Ag ×1 at 0.5276 0.0027 0.2600; neighbours 4 O at 2.37–2.52 Å
As ×1 at 0.0161 0.0155 0.9620; neighbours 4 O at 1.66–1.72 Å
As ×1 at 0.4652 0.4959 0.5077; neighbours 4 O at 1.67–1.72 Å
O ×1 at 0.7669 0.1664 0.0202; neighbours 1 As at 1.72 Å, 1 Mg at 2.11 Å, 2 Ag at 2.18–2.43 Å
O ×1 at 0.2363 0.1684 0.8730; neighbours 1 As at 1.66 Å, 1 Mg at 1.99 Å
O ×1 at 0.1988 0.4258 0.3766; neighbours 1 As at 1.68 Å, 2 Ag at 2.14–2.53 Å
O ×1 at 0.5947 0.2507 0.5784; neighbours 1 As at 1.67 Å, 1 Mg at 1.98 Å, 1 Ag at 2.52 Å
O ×1 at 0.3757 0.6977 0.6824; neighbours 1 As at 1.72 Å, 1 Mg at 2.08 Å, 1 Ag at 2.14 Å
O ×1 at 0.6667 0.6444 0.3859; neighbours 1 As at 1.69 Å, 3 Ag at 2.14–2.56 Å
O ×1 at 0.1264 0.8669 0.1475; neighbours 1 As at 1.67 Å, 2 Ag at 2.22–2.37 Å
O ×1 at 0.8502 0.8383 0.7828; neighbours 1 As at 1.72 Å, 1 Ag at 2.08 Å, 1 Mg at 2.11 Å
Volume 216.2 Å³ per formula unit, formation energy -392 kcal/mol